## Reactions of solids, 0 K (computed, machine-learned potential)

ReO2 + Y2O3 → Y2ReO5
Formation energies (kJ/mol): ReO2 -446.4; Y2O3 -1923.9; Y2ReO5 -2390.6.
ΔE = 1×(-2390.6) − 1×(-446.4) − 1×(-1923.9) ≈ -20 ± 13 kJ/mol

Li2Se + Ga2Se3 → 2 LiGaSe2
Formation energies (kJ/mol): Li2Se -420.7; Ga2Se3 -358.1; LiGaSe2 -418.6.
ΔE = 2×(-418.6) − 1×(-420.7) − 1×(-358.1) ≈ -58 ± 20 kJ/mol

2 BaI2 + SrI2 → Ba2SrI6
Formation energies (kJ/mol): BaI2 -610; SrI2 -568; Ba2SrI6 -1788.
ΔE = 1×(-1788) − 2×(-610) − 1×(-568) = 0 ± 6 kJ/mol

3 CsCl + TbCl3 → Cs3TbCl6
Formation energies (kJ/mol): CsCl -443.9; TbCl3 -1012.5; Cs3TbCl6 -2344.4.
ΔE = 1×(-2344.4) − 3×(-443.9) − 1×(-1012.5) ≈ 0 ± 7 kJ/mol

5 AuF3 + 2 NdF3 → Nd2Au5F21
Formation energies (kJ/mol): AuF3 -370.2; NdF3 -1699.1; Nd2Au5F21 -5349.3.
ΔE = 1×(-5349.3) − 5×(-370.2) − 2×(-1699.1) ≈ -100 ± 20 kJ/mol

4 WO3 + 7 SrO → Sr7W4O19
Formation energies (kJ/mol): WO3 -850.9; SrO -593.2; Sr7W4O19 -8542.0.
ΔE = 1×(-8542.0) − 4×(-850.9) − 7×(-593.2) ≈ -986 ± 50 kJ/mol

WO3 + Cr2O3 → Cr2WO6
Formation energies (kJ/mol): WO3 -850.9; Cr2O3 -1133.5; Cr2WO6 -2001.8.
ΔE = 1×(-2001.8) − 1×(-850.9) − 1×(-1133.5) ≈ -17 ± 14 kJ/mol

TlF3 + ScF3 → TlScF6
Formation energies (kJ/mol): TlF3 -734; ScF3 -1653; TlScF6 -2366.
ΔE = 1×(-2366) − 1×(-734) − 1×(-1653) = 21 ± 6 kJ/mol

2 ThO2 + CeO2 → CeTh2O6
Formation energies (kJ/mol): ThO2 -1234.2; CeO2 -1103.4; CeTh2O6 -3560.9.
ΔE = 1×(-3560.9) − 2×(-1234.2) − 1×(-1103.4) ≈ 11 ± 14 kJ/mol

2 PbCl2 + TlCl → TlPb2Cl5
Formation energies (kJ/mol): PbCl2 -358.7; TlCl -202.5; TlPb2Cl5 -935.1.
ΔE = 1×(-935.1) − 2×(-358.7) − 1×(-202.5) ≈ -15 ± 6 kJ/mol

5 Li2O + Au2O3 → 2 Li5AuO4
Formation energies (kJ/mol): Li2O -601.0; Au2O3 -30.8; Li5AuO4 -1642.3.
ΔE = 2×(-1642.3) − 5×(-601.0) − 1×(-30.8) ≈ -249 ± 30 kJ/mol